Relaxed crystal structures (computed, ±1.2 kcal/mol per atom)

### LiH8BN2
Space group Cc (No. 9), 96 atoms in the conventional cell
Cell: a = 11.801 Å, b = 6.598 Å, c = 9.999 Å, β = 103.83 °
Li ×4; neighbours 1 H at 1.96 Å, 2 N at 2.04–2.07 Å, 2 B at 2.40–2.44 Å
Li ×4; neighbours 2 H at 1.95–1.99 Å, 2 N at 2.07 Å, 2 B at 2.41–2.48 Å
B ×4; neighbours 4 H at 1.22 Å, 2 Li at 2.44–2.48 Å
B ×4; neighbours 4 H at 1.21–1.23 Å, 2 Li at 2.40 Å
H ×4; neighbours 1 B at 1.22 Å
H ×4; neighbours 1 B at 1.22 Å, 1 Li at 1.96 Å
H ×4; neighbours 1 B at 1.22 Å, 1 Li at 1.99 Å
H ×4; neighbours 1 B at 1.22 Å
H ×4; neighbours 1 B at 1.23 Å
H ×4; neighbours 1 B at 1.22 Å
H ×4; neighbours 1 B at 1.22 Å, 1 Li at 1.95 Å
H ×4; neighbours 1 B at 1.21 Å
H ×4; neighbours 1 N at 1.02 Å
H ×4; neighbours 1 N at 1.02 Å
H ×4; neighbours 1 N at 1.02 Å
H ×4; neighbours 1 N at 1.02 Å
H ×4; neighbours 1 N at 1.02 Å
H ×4; neighbours 1 N at 1.02 Å
H ×4; neighbours 1 N at 1.02 Å
H ×4; neighbours 1 N at 1.02 Å
N ×4; neighbours 2 H at 1.02 Å, 1 N at 1.45 Å, 1 Li at 2.07 Å
N ×4; neighbours 2 H at 1.02 Å, 1 N at 1.45 Å, 1 Li at 2.07 Å
N ×4; neighbours 2 H at 1.02 Å, 1 N at 1.45 Å, 1 Li at 2.07 Å
N ×4; neighbours 2 H at 1.02 Å, 1 N at 1.45 Å, 1 Li at 2.04 Å
Volume 94.5 Å³ per formula unit, formation energy -66 kcal/mol

---

### LiH9BN3
Space group P2_1/c (No. 14), 56 atoms in the conventional cell
Cell: a = 7.325 Å, b = 6.046 Å, c = 10.554 Å, β = 115.83 °
Li ×4; neighbours 1 H at 1.98 Å, 3 N at 2.04–2.08 Å
B ×4; neighbours 3 H at 1.23–1.24 Å, 1 N at 1.55 Å
H ×4; neighbours 1 B at 1.24 Å, 1 Li at 1.98 Å
H ×4; neighbours 1 N at 1.02 Å
H ×4; neighbours 1 N at 1.02 Å
H ×4; neighbours 1 N at 1.02 Å
H ×4; neighbours 1 N at 1.02 Å
H ×4; neighbours 1 N at 1.02 Å
H ×4; neighbours 1 N at 1.02 Å
H ×4; neighbours 1 B at 1.23 Å
H ×4; neighbours 1 B at 1.23 Å
N ×4; neighbours 2 H at 1.02 Å, 1 B at 1.55 Å, 1 Li at 2.04 Å
N ×4; neighbours 2 H at 1.02 Å, 1 N at 1.44 Å, 1 Li at 2.07 Å
N ×4; neighbours 2 H at 1.02 Å, 1 N at 1.44 Å, 1 Li at 2.08 Å
Volume 105.2 Å³ per formula unit, formation energy -91 kcal/mol

---

### LiH5BN
Space group Pbca (No. 61), 64 atoms in the conventional cell
Cell: a = 5.093 Å, b = 6.912 Å, c = 13.476 Å
Li ×8; neighbours 1 H at 1.95 Å, 1 N at 2.00 Å
B ×8; neighbours 3 H at 1.22 Å, 1 N at 1.54 Å
H ×8; neighbours 1 B at 1.24 Å
H ×8; neighbours 1 B at 1.22 Å
H ×8; neighbours 1 B at 1.23 Å, 1 Li at 1.95 Å
H ×8; neighbours 1 N at 1.02 Å
H ×8; neighbours 1 N at 1.01 Å
N ×8; neighbours 2 H at 1.01 Å, 1 B at 1.54 Å, 1 Li at 2.00 Å
Volume 59.3 Å³ per formula unit, formation energy -78 kcal/mol

---

### Li2H6BN
Space group R-3 (No. 148), 180 atoms in the conventional cell
Cell: a = 14.197 Å, c = 8.940 Å
Li ×18; neighbours 1 H at 1.97 Å, 1 N at 2.09 Å, 3 B at 2.44–2.49 Å
Li ×18; neighbours 3 N at 2.03–2.11 Å, 1 B at 2.40 Å
B ×18; neighbours 4 H at 1.22 Å, 4 Li at 2.40–2.49 Å
H ×18; neighbours 1 N at 1.02 Å
H ×18; neighbours 1 N at 1.02 Å
H ×18; neighbours 1 B at 1.22 Å, 1 Li at 1.97 Å
H ×18; neighbours 1 B at 1.22 Å
H ×18; neighbours 1 B at 1.22 Å
H ×18; neighbours 1 B at 1.22 Å
N ×18; neighbours 2 H at 1.02 Å, 4 Li at 2.03–2.11 Å
Volume 86.7 Å³ per formula unit, formation energy -102 kcal/mol

---

### Li2H14B3N
Space group Pnma (No. 62), 80 atoms in the conventional cell
Cell: a = 8.046 Å, b = 12.234 Å, c = 6.271 Å
Li ×8; neighbours 2 H at 1.93–1.97 Å, 3 B at 2.47 Å
B ×8; neighbours 4 H at 1.21 Å, 3 Li at 2.47 Å
B ×4; neighbours 3 H at 1.21 Å, 1 N at 1.58 Å
H ×8; neighbours 1 N at 1.02 Å
H ×4; neighbours 1 N at 1.02 Å
H ×8; neighbours 1 B at 1.21 Å, 1 Li at 1.97 Å
H ×8; neighbours 1 B at 1.22 Å
H ×8; neighbours 1 B at 1.22 Å, 1 Li at 1.93 Å
H ×8; neighbours 1 B at 1.22 Å
H ×8; neighbours 1 B at 1.21 Å
H ×4; neighbours 1 B at 1.22 Å
N ×4; neighbours 3 H at 1.02 Å, 1 B at 1.58 Å
Volume 154.3 Å³ per formula unit, formation energy -154 kcal/mol

---

### Li2H33B12N7
Space group P2_1/c (No. 14), 216 atoms in the conventional cell
Cell: a = 8.177 Å, b = 14.443 Å, c = 16.325 Å, β = 110.89 °
Li ×4; neighbours 4 N at 2.08 Å
Li ×4; neighbours 3 N at 2.05 Å
B ×4; neighbours 1 H at 1.19 Å, 5 B at 1.77 Å
B ×4; neighbours 1 H at 1.20 Å, 5 B at 1.77 Å
B ×4; neighbours 1 H at 1.19 Å, 5 B at 1.77 Å
B ×4; neighbours 1 H at 1.20 Å, 5 B at 1.77 Å
B ×4; neighbours 1 H at 1.19 Å, 5 B at 1.77 Å
B ×4; neighbours 1 H at 1.20 Å, 5 B at 1.77 Å
B ×4; neighbours 1 H at 1.20 Å, 5 B at 1.77 Å
B ×4; neighbours 1 H at 1.20 Å, 5 B at 1.77 Å
B ×4; neighbours 1 H at 1.19 Å, 5 B at 1.77 Å
B ×4; neighbours 1 H at 1.20 Å, 5 B at 1.77 Å
B ×4; neighbours 1 H at 1.19 Å, 5 B at 1.77 Å
B ×4; neighbours 1 H at 1.20 Å, 5 B at 1.77 Å
H ×4; neighbours 1 N at 1.02 Å
H ×4; neighbours 1 N at 1.02 Å
H ×4; neighbours 1 N at 1.01 Å
H ×4; neighbours 1 N at 1.02 Å
H ×4; neighbours 1 N at 1.02 Å
H ×4; neighbours 1 N at 1.02 Å
H ×4; neighbours 1 N at 1.02 Å
H ×4; neighbours 1 N at 1.02 Å
H ×4; neighbours 1 N at 1.02 Å
H ×4; neighbours 1 N at 1.02 Å
H ×4; neighbours 1 N at 1.01 Å
H ×4; neighbours 1 N at 1.01 Å
H ×4; neighbours 1 N at 1.02 Å
H ×4; neighbours 1 N at 1.02 Å
H ×4; neighbours 1 N at 1.01 Å
H ×4; neighbours 1 N at 1.02 Å
H ×4; neighbours 1 N at 1.02 Å
H ×4; neighbours 1 N at 1.01 Å
H ×4; neighbours 1 N at 1.02 Å
H ×4; neighbours 1 N at 1.01 Å
H ×4; neighbours 1 N at 1.02 Å
H ×4; neighbours 1 B at 1.20 Å
H ×4; neighbours 1 B at 1.19 Å
H ×4; neighbours 1 B at 1.19 Å
H ×4; neighbours 1 B at 1.20 Å
H ×4; neighbours 1 B at 1.19 Å
H ×4; neighbours 1 B at 1.20 Å
H ×4; neighbours 1 B at 1.19 Å
H ×4; neighbours 1 B at 1.20 Å
H ×4; neighbours 1 B at 1.19 Å
H ×4; neighbours 1 B at 1.20 Å
H ×4; neighbours 1 B at 1.20 Å
H ×4; neighbours 1 B at 1.20 Å
N ×4; neighbours 3 H at 1.01 Å, 1 Li at 2.08 Å
N ×4; neighbours 3 H at 1.02 Å, 1 Li at 2.08 Å
N ×4; neighbours 3 H at 1.02 Å, 1 Li at 2.08 Å
N ×4; neighbours 3 H at 1.01 Å, 1 Li at 2.08 Å
N ×4; neighbours 3 H at 1.01 Å, 1 Li at 2.05 Å
N ×4; neighbours 3 H at 1.01 Å, 1 Li at 2.05 Å
N ×4; neighbours 3 H at 1.01 Å, 1 Li at 2.05 Å
Volume 450.4 Å³ per formula unit, formation energy -446 kcal/mol